## Lowest-energy products of mixtures of solids, 0 K (calculated)

RbBr + KBr: no products of lower energy found
ZrI4 + RhI3: no products of lower energy found
Sb2S3 + 11 NiS ⟶ 3 Ni3S4 + 2 NiSbS   -55 ± 60 kJ/mol
2 CsBr + SnBr4 ⟶ Cs2SnBr6   -98 ± 6 kJ/mol
3 CuS + 2 La ⟶ 3 Cu + La2S3   -1039 ± 30 kJ/mol
9 SmBr3 + 4 Nd ⟶ Nd4Br9 + 9 SmBr2   -1040 ± 80 kJ/mol
MnF2 + Sn: no products of lower energy found
GeS2 + 4 Rb ⟶ Ge + 2 Rb2S   -574 ± 20 kJ/mol